## Reactions of LaN with nitrides of the lanthanides (computed, ±13 kJ/mol)

element,reaction,energy per formula unit of product (kJ/mol)
Ce,CeN + LaN ⟶ LaCeN2,-4
Nd,NdN + LaN ⟶ LaNdN2,6
Gd,GdN + LaN ⟶ LaGdN2,12